Relaxed crystal structures (calculated, ±0.03 eV/atom)

Rb4Fe2O
Space group P1 (No. 1), 14 atoms in the conventional cell
Cell: a = 8.485 Å, b = 8.486 Å, c = 10.900 Å, α = 71.49 °, β = 71.61 °, γ = 69.58 °
Rb ×1 at 0.6732 0.6720 0.6584; neighbours 1 O at 2.83 Å, 3 Fe at 3.64–4.18 Å, 7 Rb at 3.68–5.18 Å
Rb ×1 at 0.6080 0.1206 0.6933; neighbours 1 O at 2.75 Å, 4 Fe at 3.36–4.15 Å, 7 Rb at 3.78–4.80 Å
Rb ×1 at 0.6192 0.6218 0.0164; neighbours 1 O at 2.70 Å, 3 Fe at 3.46–4.40 Å, 5 Rb at 3.68–4.58 Å
Rb ×1 at 0.0708 0.6541 0.1725; neighbours 1 O at 2.82 Å, 3 Fe at 3.60–3.66 Å, 5 Rb at 4.05–4.65 Å
Rb ×1 at 0.1432 0.1447 0.0761; neighbours 1 O at 2.89 Å, 3 Fe at 3.47–3.62 Å, 7 Rb at 4.17–4.75 Å
Rb ×1 at 0.1207 0.6073 0.6940; neighbours 1 O at 2.74 Å, 4 Fe at 3.36–4.15 Å, 7 Rb at 3.77–4.82 Å
Rb ×1 at 0.1538 0.1503 0.5060; neighbours 4 Fe at 3.57–4.35 Å, 9 Rb at 4.48–5.18 Å
Rb ×1 at 0.6536 0.0732 0.1698; neighbours 1 O at 2.82 Å, 3 Fe at 3.59–3.66 Å, 5 Rb at 4.05–4.65 Å
Fe ×1 at 0.8898 0.8888 0.8873; neighbours 2 O at 1.77–1.89 Å, 2 Fe at 2.47 Å, 6 Rb at 3.36–4.35 Å
Fe ×1 at 0.9314 0.1778 0.8396; neighbours 1 O at 2.00 Å, 2 Fe at 2.40–2.47 Å, 7 Rb at 3.47–4.40 Å
Fe ×1 at 0.9320 0.9358 0.4013; neighbours 7 Rb at 3.62–3.87 Å
Fe ×1 at 0.1788 0.9296 0.8410; neighbours 1 O at 2.00 Å, 2 Fe at 2.40–2.47 Å, 7 Rb at 3.48–4.36 Å
O ×1 at 0.9719 0.9712 0.9909; neighbours 3 Fe at 1.89–2.00 Å, 3 Rb at 2.82–2.89 Å
O ×1 at 0.8034 0.8027 0.8034; neighbours 1 Fe at 1.77 Å, 4 Rb at 2.70–2.83 Å
Volume 339.4 Å³ per formula unit, formation energy 0.050 eV/atom

---

RbFe5O8
Space group P2_1/c (No. 14), 56 atoms in the conventional cell
Cell: a = 7.787 Å, b = 9.892 Å, c = 10.361 Å, β = 110.07 °
Rb ×4 at 0.7432 0.5251 0.5088; neighbours 9 O at 2.82–3.51 Å
Fe ×4 at 0.5671 0.6309 0.8381; neighbours 5 O at 1.87–2.35 Å
Fe ×4 at 0.6346 0.3418 0.9298; neighbours 5 O at 1.89–1.98 Å
Fe ×4 at 0.7650 0.8631 0.6810; neighbours 5 O at 1.86–2.04 Å
Fe ×4 at 0.8608 0.1815 0.7635; neighbours 4 O at 1.82–1.89 Å
Fe ×4 at 0.9702 0.8602 0.4537; neighbours 5 O at 1.88–2.06 Å
O ×4 at 0.4355 0.3001 0.9942; neighbours 3 Fe at 1.87–2.04 Å, 1 Rb at 3.05 Å
O ×4 at 0.5432 0.9596 0.6961; neighbours 3 Fe at 1.88–2.03 Å, 1 Rb at 3.08 Å
O ×4 at 0.7666 0.7145 0.8009; neighbours 3 Fe at 1.91–1.96 Å, 2 Rb at 3.40–3.51 Å
O ×4 at 0.6417 0.2120 0.7984; neighbours 3 Fe at 1.89–1.93 Å, 1 Rb at 3.11 Å
O ×4 at 0.8135 0.4885 0.9544; neighbours 4 Fe at 1.93–2.35 Å
O ×4 at 0.9156 0.0019 0.7781; neighbours 2 Fe at 1.82–1.86 Å, 2 Rb at 2.82–3.13 Å
O ×4 at 0.9464 0.7741 0.6087; neighbours 3 Fe at 1.87–2.02 Å, 1 Rb at 2.92 Å
O ×4 at 0.1648 0.7373 0.9147; neighbours 3 Fe at 1.87–1.98 Å, 1 Rb at 2.98 Å
Volume 187.4 Å³ per formula unit, formation energy −1.679 eV/atom

---

Rb5Fe3O6
Space group I-42d (No. 122), 56 atoms in the conventional cell
Cell: a = 8.619 Å, c = 14.662 Å
Rb ×4 at 0.0000 0.0000 0.5000; neighbours 4 O at 2.84 Å
Rb ×8 at 0.0000 0.0000 0.7453; neighbours 6 O at 2.80–3.19 Å
Rb ×8 at 0.7139 0.7500 0.6250; neighbours 7 O at 2.71–3.61 Å
Fe ×8 at 0.2400 0.7500 0.6250; neighbours 3 O at 1.82–1.88 Å
Fe ×4 at 0.5000 0.5000 0.5000; neighbours 4 O at 1.88 Å
O ×16 at 0.3415 0.9235 0.6747; neighbours 2 Fe at 1.88 Å, 5 Rb at 2.95–3.61 Å
O ×8 at 0.0286 0.7500 0.6250; neighbours 1 Fe at 1.82 Å, 5 Rb at 2.71–2.84 Å
Volume 272.3 Å³ per formula unit, formation energy −1.566 eV/atom

---

Rb17Fe5O16
Space group Cm (No. 8), 76 atoms in the conventional cell
Cell: a = 6.950 Å, b = 36.502 Å, c = 6.966 Å, β = 119.44 °
Rb ×4 at 0.4587 0.8607 0.0563; neighbours 5 O at 2.79–2.91 Å
Rb ×4 at 0.4621 0.9535 0.0742; neighbours 5 O at 2.78–2.94 Å
Rb ×4 at 0.4509 0.7656 0.0656; neighbours 6 O at 2.87–3.51 Å
Rb ×4 at 0.5037 0.5829 0.1978; neighbours 6 O at 2.78–3.44 Å
Rb ×4 at 0.4995 0.6663 0.4629; neighbours 6 O at 2.72–3.19 Å
Rb ×4 at 0.5435 0.8629 0.6005; neighbours 5 O at 2.80–2.99 Å
Rb ×4 at 0.5577 0.7732 0.6042; neighbours 4 O at 2.67–2.81 Å
Rb ×4 at 0.5410 0.9544 0.6135; neighbours 5 O at 2.77–2.94 Å
Rb ×2 at 0.9987 0.0000 0.4870; neighbours 8 O at 2.85–3.72 Å
Fe ×2 at 0.5013 0.5000 0.9912; neighbours 4 O at 1.86–1.92 Å
Fe ×4 at 0.5021 0.5887 0.6930; neighbours 4 O at 1.86–1.93 Å
Fe ×4 at 0.5022 0.6778 0.9819; neighbours 4 O at 1.88–1.96 Å
O ×4 at 0.7421 0.8139 0.9967; neighbours 1 Fe at 1.89 Å, 6 Rb at 2.79–3.18 Å
O ×4 at 0.7468 0.9083 0.4183; neighbours 1 Fe at 1.87 Å, 7 Rb at 2.78–3.70 Å
O ×2 at 0.2433 0.5000 0.0097; neighbours 1 Fe at 1.86 Å, 7 Rb at 2.79–3.44 Å
O ×4 at 0.2592 0.8155 0.2553; neighbours 1 Fe at 1.88 Å, 6 Rb at 2.76–3.51 Å
O ×4 at 0.5057 0.7112 0.7776; neighbours 1 Fe at 1.88 Å, 5 Rb at 2.67–2.98 Å
O ×4 at 0.5015 0.5428 0.8313; neighbours 2 Fe at 1.92 Å, 4 Rb at 2.79–2.94 Å
O ×4 at 0.4997 0.6279 0.8742; neighbours 2 Fe at 1.92–1.96 Å, 4 Rb at 2.78–3.19 Å
O ×4 at 0.2592 0.9083 0.6733; neighbours 1 Fe at 1.86 Å, 7 Rb at 2.77–3.72 Å
O ×2 at 0.7572 0.5000 0.2653; neighbours 1 Fe at 1.86 Å, 7 Rb at 2.80–3.42 Å
Volume 769.5 Å³ per formula unit, formation energy −1.590 eV/atom